# Crystal structures (calculated, ±0.05 eV/atom)

### Fe10O9F11
Space group Pm (No. 6), 30 atoms in the conventional cell
Cell: a = 4.634 Å, b = 15.197 Å, c = 4.645 Å, β = 94.08 °
Fe ×2; neighbours 2 O at 1.87–1.89 Å, 4 F at 2.02–2.04 Å
Fe ×1; neighbours 2 O at 1.88 Å, 4 F at 2.02 Å
Fe ×2; neighbours 2 O at 1.85–1.89 Å, 4 F at 2.00–2.08 Å
Fe ×2; neighbours 4 O at 1.95–2.01 Å, 2 F at 2.07 Å
Fe ×2; neighbours 3 O at 1.88–1.94 Å, 3 F at 2.08–2.19 Å
Fe ×1; neighbours 3 O at 1.90 Å, 3 F at 2.09–2.22 Å
O ×1; neighbours 3 Fe at 1.89 Å
O ×2; neighbours 3 Fe at 1.88–2.01 Å
O ×1; neighbours 3 Fe at 1.88–1.96 Å
O ×2; neighbours 3 Fe at 1.85–1.94 Å
O ×2; neighbours 3 Fe at 1.87–2.01 Å
O ×1; neighbours 3 Fe at 1.88–1.95 Å
F ×2; neighbours 3 Fe at 2.02–2.07 Å
F ×2; neighbours 3 Fe at 2.02–2.10 Å
F ×2; neighbours 3 Fe at 2.00–2.19 Å
F ×2; neighbours 3 Fe at 2.02–2.07 Å
F ×2; neighbours 3 Fe at 2.03–2.08 Å
F ×1; neighbours 3 Fe at 2.05–2.22 Å
Volume 326.3 Å³ per formula unit, formation energy -2.095 eV/atom

---

### Er15C19
Space group P4/mnc (No. 128), 68 atoms in the conventional cell
Cell: a = 8.009 Å, c = 15.244 Å
Er ×16; neighbours 8 C at 2.29–3.15 Å, 12 Er at 3.32–4.68 Å
Er ×8; neighbours 6 C at 2.47–2.60 Å, 12 Er at 3.43–3.65 Å
Er ×4; neighbours 6 C at 2.54–2.58 Å, 12 Er at 3.59–3.66 Å
Er ×2; neighbours 6 C at 2.50–2.56 Å, 12 Er at 3.33–3.65 Å
C ×16; neighbours 1 C at 1.34 Å, 6 Er at 2.54–3.15 Å
C ×8; neighbours 2 C at 1.34 Å, 4 Er at 2.56–2.75 Å
C ×8; neighbours 6 Er at 2.29–2.59 Å
C ×2; neighbours 6 Er at 2.49–2.58 Å
C ×4; neighbours 6 Er at 2.43–2.54 Å
Volume 488.9 Å³ per formula unit, formation energy -0.505 eV/atom